MnB4O16 polymorphs (calculated, ±7 meV/atom)

1) P-1, 279.8 Å³ per formula unit, relative energy 0 meV/atom; a = 7.262 Å, b = 7.875 Å, c = 10.316 Å, α = 88.1 °, β = 73.5 °, γ = 81.6 °
   Mn: 4 O at 1.58–1.76 Å
   B: 3 O at 1.35–1.38 Å
   O: 0 to 2 B at 1.35–1.38 Å, 0 to 2 O at 1.20–1.44 Å, 0 to 1 Mn at 1.58–1.76 Å
2) P-1, 256.0 Å³ per formula unit, relative energy 135 meV/atom; a = 6.571 Å, b = 6.624 Å, c = 13.471 Å, α = 91.1 °, β = 94.9 °, γ = 118.5 °
   Mn: 5 O at 1.57–2.30 Å
   B: 3 to 4 O at 1.34–1.65 Å
   O: 0 to 2 B at 1.34–1.65 Å, 0 to 2 O at 1.31–1.50 Å, 0 to 1 Mn at 1.57–2.30 Å
3) P-1, 278.9 Å³ per formula unit, relative energy 103 meV/atom; a = 7.875 Å, b = 8.086 Å, c = 9.627 Å, α = 95.9 °, β = 99.9 °, γ = 110.2 °
   Mn: 5 O at 1.57–1.92 Å
   B: 3 to 4 O at 1.35–1.51 Å
   O: 0 to 2 B at 1.35–1.51 Å, 0 to 1 Mn at 1.57–1.92 Å, 0 to 1 O at 1.21–1.29 Å
4) P-1, 293.2 Å³ per formula unit, relative energy 48 meV/atom; a = 7.195 Å, b = 8.842 Å, c = 10.696 Å, α = 66.1 °, β = 79.0 °, γ = 70.8 °
   Mn: 4 O at 1.57–1.72 Å
   B: 3 to 4 O at 1.35–1.69 Å
   O: 0 to 2 B at 1.35–1.69 Å, 0 to 1 Mn at 1.57–1.72 Å, 0 to 2 O at 1.21–1.32 Å
5) P-1, 288.7 Å³ per formula unit, relative energy 90 meV/atom; a = 7.192 Å, b = 7.311 Å, c = 11.409 Å, α = 78.6 °, β = 79.1 °, γ = 86.8 °
   Mn: 5 O at 1.57–1.82 Å
   B: 3 O at 1.35–1.37 Å
   O: 0 to 2 B at 1.35–1.37 Å, 0 to 1 Mn at 1.57–1.82 Å, 0 to 1 O at 1.20–1.40 Å

MnBO3 polymorphs

a) P1, 50.2 Å³ per formula unit, relative energy 138 meV/atom; a = 3.051 Å, b = 4.059 Å, c = 4.534 Å, α = 65.7 °, β = 78.7 °, γ = 86.5 °
   Mn (0.977, 0.142, 0.199): 6 O at 1.88–2.19 Å
   B (0.612, 0.573, 0.577): 3 O at 1.37–1.39 Å
   O (0.929, 0.562, 0.322): 1 B at 1.37 Å, 2 Mn at 1.99–2.19 Å
   O (0.464, 0.922, 0.516): 1 B at 1.39 Å, 2 Mn at 1.88–2.17 Å
   O (0.517, 0.300, 0.886): 1 B at 1.37 Å, 2 Mn at 1.90–2.08 Å

b) Pm, 50.0 Å³ per formula unit, relative energy 89 meV/atom; a = 4.506 Å, b = 2.660 Å, c = 4.601 Å, β = 115.0 °
   Mn (0.631, 0.500, 0.400): 5 O at 1.86–2.11 Å, 2 Mn at 2.66 Å
   B (0.972, 0.000, 0.002): 4 O at 1.45–1.54 Å
   O (0.321, 0.000, 0.209): 1 B at 1.45 Å, 2 Mn at 1.86 Å
   O (0.833, 0.500, 0.061): 2 B at 1.54 Å, 1 Mn at 2.11 Å
   O (0.910, 0.000, 0.662): 1 B at 1.47 Å, 2 Mn at 1.88 Å

c) C2/c, 44.7 Å³ per formula unit, relative energy 0 meV/atom; a = 8.193 Å, b = 4.517 Å, c = 5.759 Å, β = 123.0 °
   Mn (0.250, 0.750, 0.500): 6 O at 1.90–2.21 Å
   B (0.000, 0.736, 0.750): 3 O at 1.37–1.39 Å
   O (0.151, 0.587, 0.765): 1 B at 1.37 Å, 2 Mn at 1.90–2.21 Å
   O (0.500, 0.457, 0.250): 1 B at 1.39 Å, 2 Mn at 1.98 Å

MnBi2I8O8 polymorphs (±3 kcal/mol)

A) P-1, 460.9 Å³ per formula unit, relative energy 0.0 kcal/mol; a = 7.579 Å, b = 8.117 Å, c = 15.846 Å, α = 81.3 °, β = 76.9 °, γ = 77.5 °
   Mn: 6 O at 2.12–2.24 Å
   Bi: 2 O at 2.12–2.84 Å, 4 I at 2.88–3.53 Å
   I: 0 to 2 Bi at 2.88–3.53 Å, 0 to 3 O at 1.85–2.27 Å
   O: 1 to 2 I at 1.85–2.27 Å, 0 to 1 Mn at 2.12–2.24 Å, 0 to 1 Bi at 2.12–2.84 Å
B) P-1, 530.1 Å³ per formula unit, relative energy 46.5 kcal/mol; a = 6.962 Å, b = 11.445 Å, c = 13.364 Å, α = 90.0 °, β = 89.4 °, γ = 84.7 °
   Mn: 4 O at 2.12–2.17 Å, 2 I at 3.06 Å
   Bi: 1 O at 2.53 Å, 5 I at 2.90–3.34 Å
   I: 0 to 2 Bi at 2.90–3.34 Å, 0 to 1 Mn at 3.06 Å, 0 to 3 O at 1.79–1.97 Å
   O: 0 to 1 I at 1.79–1.97 Å, 0 to 1 Bi at 2.53 Å, 0 to 1 Mn at 2.12–2.17 Å, 0 to 1 O at 1.46 Å